Polymorphs of YbDy3 (calculated, ±3 kJ/mol)

a) I4/mmm, 124.4 Å³ per formula unit, energy above the lowest 0.0 kJ/mol; a = 4.990 Å, c = 9.989 Å
   Yb (0.500, 0.500, 0.500): 12 Dy at 3.53 Å
   Dy (0.500, 0.000, 0.750): 8 Dy at 3.53 Å, 4 Yb at 3.53 Å
   Dy (0.000, 0.000, 0.500): 4 Yb at 3.53 Å, 8 Dy at 3.53 Å

b) Pm-3m, 124.3 Å³ per formula unit, energy above the lowest 0.0 kJ/mol; a = 4.991 Å
   Yb (0.500, 0.500, 0.500): 12 Dy at 3.53 Å
   Dy (0.500, 0.000, 0.000): 4 Yb at 3.53 Å, 8 Dy at 3.53 Å


Polymorphs of YbPaO4 (±4 kJ/mol)

A) P4/mmm, 74.6 Å³ per formula unit, relative energy 0.1 kJ/mol; a = 3.754 Å, c = 5.290 Å
   Yb (0.500, 0.500, 0.000): 8 O at 2.32 Å
   Pa (0.000, 0.000, 0.500): 8 O at 2.28 Å
   O (0.000, 0.500, 0.744): 2 Pa at 2.28 Å, 2 Yb at 2.32 Å

B) I4_1/amd, 74.6 Å³ per formula unit, relative energy 0.0 kJ/mol; a = 5.302 Å, c = 10.616 Å; origin choice 2
   Yb (0.000, 0.250, 0.875): 8 O at 2.32 Å
   Pa (0.500, 0.750, 0.875): 8 O at 2.28 Å
   O (0.757, 0.000, 0.500): 2 Pa at 2.28 Å, 2 Yb at 2.32 Å


Polymorphs of YbPdSb (±7 meV/atom)

A) F-43m, 67.3 Å³ per formula unit, relative energy 0 meV/atom
   Yb: 4 Pd at 2.80 Å, 6 Sb at 3.23 Å, 12 Yb at 4.57 Å
   Sb: 4 Pd at 2.80 Å, 6 Yb at 3.23 Å
   Pd: 4 Sb at 2.80 Å, 4 Yb at 2.80 Å

B) F-43m, 75.3 Å³ per formula unit, relative energy 757 meV/atom
   Yb: 4 Sb at 2.90 Å, 4 Pd at 2.90 Å
   Sb: 4 Yb at 2.90 Å, 6 Pd at 3.35 Å
   Pd: 4 Yb at 2.90 Å, 6 Sb at 3.35 Å


Polymorphs of YbPr3 (±3 kJ/mol)

1) P6_3/mmc, 136.9 Å³ per formula unit, energy above the lowest 0.0 kJ/mol; a = 7.332 Å, c = 5.880 Å
   Yb (0.667, 0.333, 0.250): 12 Pr at 3.63–3.67 Å
   Pr (0.332, 0.166, 0.750): 8 Pr at 3.62–3.68 Å, 4 Yb at 3.63–3.67 Å

2) Pm-3m, 135.3 Å³ per formula unit, energy above the lowest 0.5 kJ/mol; a = 5.134 Å
   Yb (0.000, 0.000, 0.000): 12 Pr at 3.63 Å
   Pr (0.000, 0.500, 0.500): 8 Pr at 3.63 Å, 4 Yb at 3.63 Å